# Crystal structures (computed, machine-learned potential, ±5 kJ/mol per atom)

ZnSiAs2
Space group I-42d (No. 122), 16 atoms in the conventional cell
Cell: a = 5.590 Å, c = 10.885 Å
Zn ×4 at 0.0000 0.0000 0.5000; neighbours 4 As at 2.45 Å
Si ×4 at 0.0000 0.0000 0.0000; neighbours 4 As at 2.35 Å
As ×8 at 0.2358 0.2500 0.1250; neighbours 2 Si at 2.35 Å, 2 Zn at 2.45 Å
Volume 85.0 Å³ per formula unit, formation energy -104 kJ/mol

ZnSiAs2
Space group R3m (No. 160), 12 atoms in the conventional cell
Cell: a = 3.946 Å, c = 19.223 Å
Zn ×3 at 0.0000 0.0000 0.6332; neighbours 4 As at 2.36–2.53 Å
Si ×3 at 0.6667 0.3333 0.4501; neighbours 4 As at 2.27–2.48 Å
As ×3 at 0.3333 0.6667 0.6654; neighbours 1 Si at 2.27 Å, 3 Zn at 2.36 Å
As ×3 at 0.0000 0.0000 0.5014; neighbours 3 Si at 2.48 Å, 1 Zn at 2.53 Å
Volume 86.4 Å³ per formula unit, formation energy -56 kJ/mol

ZrSiAs
Space group Pnma (No. 62), 12 atoms in the conventional cell
Cell: a = 6.449 Å, b = 3.576 Å, c = 9.268 Å
Zr ×4 at 0.2228 0.7500 0.8389; neighbours 5 As at 2.75–2.89 Å, 4 Si at 2.77–2.85 Å, 4 Zr at 3.58–3.62 Å
Si ×4 at 0.1162 0.7500 0.5409; neighbours 2 Si at 2.45 Å, 2 As at 2.65 Å, 4 Zr at 2.77–2.85 Å
As ×4 at 0.1174 0.7500 0.1423; neighbours 2 Si at 2.65 Å, 5 Zr at 2.75–2.89 Å
Volume 53.4 Å³ per formula unit, formation energy -235 kJ/mol